# Crystal structures (computed, ±0.05 eV per atom)

Cr2O3
Space group R-3 (No. 148), 30 atoms in the conventional cell
Cell: a = 5.019 Å, c = 13.930 Å
Cr ×3 at 0.0000 0.0000 0.0000; neighbours 6 O at 1.99 Å
Cr ×6 at 0.0000 0.0000 0.3144; neighbours 6 O at 1.97–2.00 Å, 1 Cr at 2.58 Å
Cr ×3 at 0.3333 0.6667 0.1667; neighbours 6 O at 2.00 Å, 2 Cr at 2.58 Å
O ×18 at 0.0224 0.6514 0.2591; neighbours 4 Cr at 1.97–2.00 Å
Volume 50.7 Å³ per formula unit, formation energy -11.40 eV per formula unit

---

B2NCl3
Space group P4_12_12 (No. 92), 72 atoms in the conventional cell
Cell: a = 9.676 Å, c = 16.202 Å
B ×4 at 0.2181 0.2181 0.0000; neighbours 2 N at 1.43 Å, 1 Cl at 1.77 Å
B ×4 at 0.9024 0.9024 0.0000; neighbours 1 N at 1.46 Å, 2 Cl at 1.74 Å
B ×8 at 0.0194 0.1044 0.0669; neighbours 2 N at 1.43 Å, 1 Cl at 1.76 Å
B ×8 at 0.1348 0.3009 0.1392; neighbours 1 N at 1.46 Å, 2 Cl at 1.74 Å
N ×8 at 0.1250 0.2079 0.0685; neighbours 3 B at 1.43–1.46 Å
N ×4 at 0.0092 0.0092 0.0000; neighbours 3 B at 1.43–1.46 Å
Cl ×8 at 0.4046 0.3961 0.3969; neighbours 1 B at 1.76 Å
Cl ×8 at 0.0835 0.4728 0.1312; neighbours 1 B at 1.74 Å
Cl ×8 at 0.1971 0.2420 0.2336; neighbours 1 B at 1.74 Å
Cl ×8 at 0.2510 0.0733 0.4463; neighbours 1 B at 1.74 Å
Cl ×4 at 0.3473 0.3473 0.0000; neighbours 1 B at 1.77 Å
Volume 126.4 Å³ per formula unit, formation energy -6.87 eV per formula unit

---

PbGe4O9
Space group C2 (No. 5), 28 atoms in the conventional cell
Cell: a = 7.318 Å, b = 11.418 Å, c = 4.626 Å, β = 114.89 °
Ge ×2 at 0.5000 0.0120 0.5000; neighbours 4 O at 1.73–1.77 Å
Ge ×4 at 0.2786 0.7909 0.6810; neighbours 4 O at 1.73–1.76 Å
Ge ×2 at 0.5000 0.1918 0.0000; neighbours 6 O at 1.87–1.92 Å
Pb ×2 at 0.5000 0.4998 0.0000; neighbours 7 O at 2.43–2.82 Å
O ×4 at 0.2759 0.1840 0.6071; neighbours 2 Ge at 1.73–1.87 Å
O ×4 at 0.6047 0.3180 0.8414; neighbours 2 Ge at 1.75–1.92 Å, 1 Pb at 2.43 Å
O ×4 at 0.6323 0.0800 0.8630; neighbours 2 Ge at 1.73–1.87 Å, 1 Pb at 2.65 Å
O ×4 at 0.3039 0.9253 0.5148; neighbours 2 Ge at 1.76 Å, 1 Pb at 2.62 Å
O ×2 at 0.5000 0.7464 0.0000; neighbours 2 Ge at 1.75 Å, 1 Pb at 2.82 Å
Volume 175.3 Å³ per formula unit, formation energy -26.13 eV per formula unit

---

CuIn2Te3Br
Space group P1 (No. 1), 7 atoms in the conventional cell
Cell: a = 6.017 Å, b = 6.154 Å, c = 7.388 Å, α = 65.74 °, β = 66.60 °, γ = 89.95 °
In ×1 at 0.0255 0.0069 0.0020; neighbours 1 Br at 2.72 Å, 3 Te at 2.74–2.76 Å
In ×1 at 0.7541 0.2802 0.4746; neighbours 3 Te at 2.74 Å, 1 Br at 2.74 Å
Cu ×1 at 0.4622 0.4357 0.0274; neighbours 3 Te at 2.54–2.56 Å, 1 Br at 3.06 Å
Te ×1 at 0.5892 0.0803 0.2694; neighbours 1 Cu at 2.54 Å, 2 In at 2.74 Å
Te ×1 at 0.1768 0.6278 0.2560; neighbours 1 Cu at 2.56 Å, 2 In at 2.75 Å
Te ×1 at 0.3688 0.4302 0.7232; neighbours 1 Cu at 2.54 Å, 2 In at 2.74–2.76 Å
Br ×1 at 0.8733 0.8889 0.7475; neighbours 2 In at 2.72–2.74 Å, 1 Cu at 3.06 Å
Volume 224.6 Å³ per formula unit, formation energy -3.01 eV per formula unit

---

MnP4O11
Space group P2_1/c (No. 14), 64 atoms in the conventional cell
Cell: a = 9.566 Å, b = 8.212 Å, c = 13.387 Å, β = 123.82 °
Mn ×4 at 0.7462 0.9824 0.7832; neighbours 6 O at 2.08–2.26 Å
P ×4 at 0.6473 0.6014 0.8302; neighbours 4 O at 1.46–1.63 Å
P ×4 at 0.1792 0.6118 0.2428; neighbours 4 O at 1.46–1.59 Å
P ×4 at 0.1655 0.9968 0.4250; neighbours 4 O at 1.45–1.59 Å
P ×4 at 0.1746 0.6301 0.4547; neighbours 4 O at 1.46–1.63 Å
O ×4 at 0.6793 0.4419 0.7731; neighbours 2 P at 1.55–1.63 Å
O ×4 at 0.8161 0.5907 0.9666; neighbours 2 P at 1.56–1.63 Å
O ×4 at 0.6605 0.7457 0.7724; neighbours 1 P at 1.46 Å, 1 Mn at 2.08 Å
O ×4 at 0.7204 0.0525 0.9269; neighbours 1 P at 1.47 Å, 1 Mn at 2.15 Å
O ×4 at 0.4978 0.0670 0.6631; neighbours 1 P at 1.47 Å, 1 Mn at 2.11 Å
O ×4 at 0.1272 0.7812 0.2084; neighbours 1 P at 1.46 Å, 1 Mn at 2.26 Å
O ×4 at 0.2490 0.0726 0.3737; neighbours 1 P at 1.45 Å, 1 Mn at 2.17 Å
O ×4 at 0.2485 0.5716 0.3765; neighbours 2 P at 1.56–1.63 Å
O ×4 at 0.0092 0.1169 0.1194; neighbours 1 P at 1.46 Å, 1 Mn at 2.11 Å
O ×4 at 0.0328 0.4843 0.1654; neighbours 2 P at 1.59 Å
O ×4 at 0.2236 0.8211 0.4720; neighbours 2 P at 1.55–1.62 Å
Volume 218.4 Å³ per formula unit, formation energy -38.16 eV per formula unit

---

LiH2AsO4
Space group Pna2_1 (No. 33), 32 atoms in the conventional cell
Cell: a = 6.373 Å, b = 7.682 Å, c = 7.291 Å
Li ×4 at 0.5175 0.7163 0.0076; neighbours 4 O at 1.94–1.97 Å
As ×4 at 0.1996 0.4202 0.8337; neighbours 4 O at 1.65–1.72 Å
H ×4 at 0.0174 0.6370 0.6827; neighbours 1 O at 1.01 Å
H ×4 at 0.9804 0.8834 0.4487; neighbours 1 O at 1.01 Å
O ×4 at 0.2203 0.3154 0.6374; neighbours 1 As at 1.65 Å, 2 Li at 1.94 Å
O ×4 at 0.4174 0.8089 0.4979; neighbours 1 As at 1.65 Å
O ×4 at 0.5578 0.5092 0.4075; neighbours 1 H at 1.01 Å, 1 As at 1.72 Å, 1 Li at 1.94 Å
O ×4 at 0.5796 0.8813 0.8086; neighbours 1 H at 1.01 Å, 1 As at 1.72 Å, 1 Li at 1.97 Å
Volume 89.2 Å³ per formula unit, formation energy -12.52 eV per formula unit

---

Rb5Dy3I12
Space group P-62m (No. 189), 20 atoms in the conventional cell
Cell: a = 14.667 Å, c = 4.649 Å
Rb ×2 at 0.3333 0.6667 0.5000; neighbours 9 I at 3.65–4.26 Å
Rb ×3 at 0.7166 0.0000 0.5000; neighbours 7 I at 3.59–3.64 Å
Dy ×3 at 0.3272 0.0000 0.0000; neighbours 6 I at 3.08–3.17 Å
I ×3 at 0.1807 0.0000 0.5000; neighbours 2 Dy at 3.17 Å, 2 Rb at 3.64 Å
I ×3 at 0.4685 0.0000 0.5000; neighbours 2 Dy at 3.11 Å, 3 Rb at 3.64–4.26 Å
I ×6 at 0.2428 0.4467 0.0000; neighbours 1 Dy at 3.08 Å, 4 Rb at 3.59–3.65 Å
Volume 866.0 Å³ per formula unit, formation energy -33.19 eV per formula unit

---

Dy4CrS7
Space group P1 (No. 1), 12 atoms in the conventional cell
Cell: a = 3.800 Å, b = 6.465 Å, c = 11.351 Å, α = 105.61 °, β = 90.73 °, γ = 105.76 °
Dy ×1 at 0.6792 0.3721 0.7823; neighbours 8 S at 2.70–3.20 Å
Dy ×1 at 0.3047 0.6082 0.1959; neighbours 7 S at 2.69–2.94 Å
Dy ×1 at 0.9925 0.9879 0.9926; neighbours 6 S at 2.65–2.74 Å
Dy ×1 at 0.1338 0.2358 0.4348; neighbours 6 S at 2.64–2.78 Å
Cr ×1 at 0.8876 0.7761 0.5753; neighbours 6 S at 2.43–2.77 Å
S ×1 at 0.0330 0.0583 0.7729; neighbours 1 Cr at 2.43 Å, 3 Dy at 2.65–2.71 Å
S ×1 at 0.9550 0.9241 0.2161; neighbours 4 Dy at 2.68–2.71 Å
S ×1 at 0.7540 0.5015 0.3648; neighbours 1 Cr at 2.51 Å, 4 Dy at 2.78–2.93 Å
S ×1 at 0.2426 0.5459 0.6485; neighbours 2 Cr at 2.54–2.77 Å, 3 Dy at 2.64–2.86 Å
S ×1 at 0.3319 0.6631 0.9468; neighbours 5 Dy at 2.69–2.94 Å
S ×1 at 0.6526 0.3103 0.0529; neighbours 5 Dy at 2.68–3.20 Å
S ×1 at 0.5330 0.0167 0.5170; neighbours 2 Cr at 2.52–2.72 Å, 3 Dy at 2.65–3.19 Å
Volume 257.3 Å³ per formula unit, formation energy -25.14 eV per formula unit

---

# ZCrO4 (Cmcm), Z = Sc, Mn, Fe and Zn (±0.03 eV per atom)

| compound | a (Å) | b (Å) | c (Å) | Z–O distance (Å) | energy of formation (eV per formula unit) |
| --- | --- | --- | --- | --- | --- |
| ScCrO4 | 5.640 | 8.227 | 6.473 | 2.10 | -15.73 |
| MnCrO4 | 5.567 | 8.423 | 6.489 | 2.13 | -11.27 |
| FeCrO4 | 5.549 | 8.167 | 6.135 | 1.98 | -10.00 |
| ZnCrO4 | 5.496 | 8.366 | 6.253 | 2.07 | -10.28 |

---

# CrO3 polymorphs (±0.6 kcal/mol)

1) Pnma, 55.8 Å³ per formula unit, relative energy 2.0 kcal/mol
   Cr: 4 O at 1.58–1.78 Å
   O: 1 Cr at 1.58 Å
   O: 2 Cr at 1.73–1.78 Å

2) P2_1/c, 59.3 Å³ per formula unit, relative energy 2.5 kcal/mol
   Cr: 4 O at 1.58–1.78 Å
   O: 1 Cr at 1.58 Å
   O: 1 Cr at 1.58 Å
   O: 2 Cr at 1.76–1.78 Å

3) Amm2, 57.5 Å³ per formula unit, relative energy 4.4 kcal/mol
   Cr: 4 O at 1.58–1.77 Å
   O: 2 Cr at 1.77 Å
   O: 1 Cr at 1.58 Å

4) Ama2, 57.3 Å³ per formula unit, relative energy 0.0 kcal/mol
   Cr: 4 O at 1.58–1.75 Å
   O: 1 Cr at 1.58 Å
   O: 1 Cr at 1.58 Å
   O: 2 Cr at 1.75 Å

---

# Coordination of Cr by O alone, 6828 crystal sites

neighbours  share
4           23%
5           8%
6           69%

---

# Lowest-energy products of mixtures of solids, 0 K

5 CrO3 + 10 Ga → CrGa4 + 2 Cr2O3 + 3 Ga2O3   −28.00 ± 0.6 eV
SbBr3 + PbBr2: no products of lower energy found
PdI2 + NiI2: no products of lower energy found
Tl2O + PuO2: no products of lower energy found
K2Se + Sr → 2 K + SrSe   −0.92 ± 0.15 eV
2 LuCl3 + CsCl → CsLu2Cl7   −1.51 ± 0.07 eV
MgF2 + Nb: no products of lower energy found
FeF3 + Ce → Fe + CeF3   −7.40 ± 0.1 eV

---

4 CrO3 + 3 Ru = 2 Cr2O3 + 3 RuO2   −8.83 ± 0.4 eV
2 PdS2 + 3 IrS2 = Ir3S8 + 2 PdS   −0.15 ± 0.3 eV
OsBr4 + AcBr3: no products of lower energy found
CaCl2 + Ho: no products of lower energy found
MnSe + Ba = Mn + BaSe   −2.87 ± 0.12 eV
PdSe2 + Er2Se3: no products of lower energy found
PuO2 + Li2O: no products of lower energy found
Fe2O3 + Os: no products of lower energy found

---

2 CrO3 + 3 Mn = 2 MnO + MnCr2O4
Formation energies (eV): CrO3 -6.080; Mn 0.000; MnO -4.084; MnCr2O4 -16.389.
ΔE = 2×(-4.084) + 1×(-16.389) − 2×(-6.080) − 3×(0.000) ≈ -12.40 ± 0.2 eV

3 NbBr5 + 5 Pm = 3 Nb + 5 PmBr3
Formation energies (eV): NbBr5 -5.549; Pm 0.000; Nb 0.000; PmBr3 -8.253.
ΔE = 3×(0.000) + 5×(-8.253) − 3×(-5.549) − 5×(0.000) ≈ -24.62 ± 0.5 eV

---

# Average voltages against Na, lowest structures at 0 K (±0.13 V)

composition without Na	step	Na per unit of it	voltage against Na metal (V)
CrCPO7	Na2CrCPO7 to Na3CrCPO7	2 to 3	1.76
CrO2	CrO2 to NaCr2O4	0 to 0.5	3.12
CrO2	NaCr2O4 to NaCrO2	0.5 to 1	2.87